Mixtures of solids and their lowest-energy products at 0 K (computed, machine-learned potential)

Ho2O3 + Zn: no products of lower energy found
HgF2 + Ca → Hg + CaF2   -188 ± 1.8 kcal/mol

Relaxed crystal structures (±0.04 eV/atom)

### Ho2VPO8
Space group I-4m2 (No. 119), 24 atoms in the conventional cell
Cell: a = 7.001 Å, c = 6.127 Å
Ho ×2 at 0.0000 0.5000 0.7500; neighbours 8 O at 2.35 Å
Ho ×2 at 0.5000 0.5000 0.5000; neighbours 8 O at 2.25–2.42 Å
V ×2 at 0.5000 0.0000 0.7500; neighbours 4 O at 1.70 Å
P ×2 at 0.0000 0.0000 0.5000; neighbours 4 O at 1.54 Å
O ×8 at 0.0000 0.8275 0.6569; neighbours 1 P at 1.54 Å, 2 Ho at 2.36–2.42 Å
O ×8 at 0.3149 0.0000 0.9301; neighbours 1 V at 1.70 Å, 2 Ho at 2.25–2.35 Å
Volume 150.1 Å³ per formula unit, formation energy -3.297 eV/atom

### HoPaO4
Space group I4_1/amd (No. 141), 24 atoms in the conventional cell, origin choice 2
Cell: a = 5.336 Å, c = 10.660 Å
Ho ×4 at 0.5000 0.7500 0.8750; neighbours 8 O at 2.34 Å
Pa ×4 at 0.5000 0.7500 0.3750; neighbours 8 O at 2.28 Å
O ×16 at 0.2410 0.5000 0.0000; neighbours 2 Pa at 2.28 Å, 2 Ho at 2.34 Å
Volume 75.9 Å³ per formula unit, formation energy -4.085 eV/atom

### Pb2Ho2O7
Space group Fd-3m (No. 227), 88 atoms in the conventional cell, origin choice 2
Cell: a = 10.580 Å
Ho ×16 at 0.2500 0.2500 0.0000; neighbours 8 O at 2.29–2.47 Å
Pb ×16 at 0.0000 0.7500 0.2500; neighbours 6 O at 2.14 Å
O ×48 at 0.0976 0.8750 0.3750; neighbours 2 Pb at 2.14 Å, 2 Ho at 2.47 Å
O ×8 at 0.8750 0.8750 0.8750; neighbours 4 Ho at 2.29 Å
Volume 148.1 Å³ per formula unit, formation energy -2.352 eV/atom

### Ho2Pt2O7
Space group Fd-3m (No. 227), 88 atoms in the conventional cell, origin choice 2
Cell: a = 10.122 Å
Ho ×16 at 0.2500 0.7500 0.0000; neighbours 8 O at 2.19–2.41 Å
Pt ×16 at 0.5000 0.5000 0.0000; neighbours 6 O at 2.01 Å
O ×48 at 0.8403 0.6250 0.1250; neighbours 2 Pt at 2.01 Å, 2 Ho at 2.41 Å
O ×8 at 0.1250 0.6250 0.1250; neighbours 4 Ho at 2.19 Å
Volume 129.6 Å³ per formula unit, formation energy -2.260 eV/atom

### Rb3HoO3
Space group P2_1/c (No. 14), 28 atoms in the conventional cell
Cell: a = 9.143 Å, b = 6.500 Å, c = 11.044 Å, β = 105.60 °
Rb ×4 at 0.6507 0.3556 0.5569; neighbours 5 O at 2.73–3.17 Å
Rb ×4 at 0.0117 0.9160 0.1592; neighbours 5 O at 2.78–3.28 Å
Rb ×4 at 0.4008 0.0902 0.2772; neighbours 5 O at 2.76–3.71 Å
Ho ×4 at 0.8192 0.9747 0.4439; neighbours 4 O at 2.09–2.20 Å
O ×4 at 0.3212 0.2353 0.4963; neighbours 1 Ho at 2.10 Å, 6 Rb at 2.75–3.71 Å
O ×4 at 0.0247 0.8430 0.4095; neighbours 2 Ho at 2.19 Å, 4 Rb at 2.78–3.26 Å
O ×4 at 0.2969 0.6869 0.1894; neighbours 1 Ho at 2.09 Å, 5 Rb at 2.73–3.09 Å
Volume 158.0 Å³ per formula unit, formation energy -2.153 eV/atom

### RbHoO2
Space group R-3m (No. 166), 12 atoms in the conventional cell
Cell: a = 3.462 Å, c = 19.383 Å
Rb ×3 at 0.6667 0.3333 0.3333; neighbours 6 O at 2.90 Å
Ho ×3 at 0.0000 0.0000 0.5000; neighbours 6 O at 2.30 Å
O ×6 at 0.3333 0.6667 0.4415; neighbours 3 Ho at 2.30 Å, 3 Rb at 2.90 Å
Volume 67.1 Å³ per formula unit, formation energy -3.025 eV/atom

Solid-state reactions, energies at 0 K

3 Ho2O3 + Sc2O3 → 2 Ho3ScO6   -0.12 ± 0.3 eV
2 TiO2 + MgO → MgTi2O5   -0.24 ± 0.13 eV
In2O3 + 3 Li2O → 2 Li3InO3   -0.02 ± 0.2 eV
5 Li2O + Al2O3 → 2 Li5AlO4   -1.54 ± 0.3 eV
P2O5 + PdO → PdP2O6   -0.91 ± 0.15 eV
2 Sb2S3 + 3 SrS → Sr3Sb4S9   -0.51 ± 0.4 eV
TiO2 + 2 EuO → Eu2TiO4   -1.58 ± 0.12 eV
7 TiO2 + 3 SnO2 → Ti7Sn3O20   0.93 ± 0.5 eV

Relaxed crystal structures (±0.03 eV per atom)

### HoTa3O9
Space group P2_1 (No. 4), 26 atoms in the conventional cell
Cell: a = 5.223 Å, b = 7.440 Å, c = 8.179 Å, β = 92.50 °
Ho ×2 at 0.0336 0.2483 0.9347; neighbours 8 O at 2.30–2.48 Å
Ta ×2 at 0.0063 0.0162 0.4980; neighbours 6 O at 1.84–2.06 Å
Ta ×2 at 0.4709 0.4893 0.1984; neighbours 6 O at 1.83–2.19 Å
Ta ×2 at 0.4723 0.0047 0.1973; neighbours 6 O at 1.83–2.18 Å
O ×2 at 0.1060 0.2521 0.4776; neighbours 2 Ta at 1.84–2.06 Å
O ×2 at 0.1449 0.9346 0.2837; neighbours 2 Ta at 1.95–2.02 Å, 1 Ho at 2.42 Å
O ×2 at 0.1459 0.5652 0.2840; neighbours 2 Ta at 1.95–2.02 Å, 1 Ho at 2.41 Å
O ×2 at 0.2581 0.9557 0.9668; neighbours 2 Ta at 2.01–2.18 Å, 2 Ho at 2.34–2.48 Å
O ×2 at 0.2573 0.5407 0.9673; neighbours 2 Ta at 2.01–2.19 Å, 2 Ho at 2.33–2.48 Å
O ×2 at 0.3338 0.2480 0.1539; neighbours 2 Ta at 1.96 Å, 1 Ho at 2.33 Å
O ×2 at 0.3258 0.9403 0.6186; neighbours 2 Ta at 1.83–1.98 Å
O ×2 at 0.3283 0.5567 0.6185; neighbours 2 Ta at 1.83–1.98 Å
O ×2 at 0.4224 0.2481 0.8123; neighbours 2 Ta at 1.99–2.01 Å, 1 Ho at 2.30 Å
Volume 158.8 Å³ per formula unit, formation energy -42.97 eV per formula unit

---

### TbHoO3
Space group Pnma (No. 62), 20 atoms in the conventional cell
Cell: a = 5.911 Å, b = 8.384 Å, c = 5.649 Å
Tb ×4 at 0.4458 0.2500 0.0204; neighbours 8 O at 2.23–3.11 Å
Ho ×4 at 0.0000 0.5000 0.0000; neighbours 6 O at 2.20–2.31 Å
O ×4 at 0.9186 0.7500 0.1497; neighbours 2 Tb at 2.24–2.36 Å, 2 Ho at 2.31 Å
O ×8 at 0.6905 0.0806 0.1869; neighbours 2 Ho at 2.20–2.22 Å, 3 Tb at 2.23–3.11 Å
Volume 70.0 Å³ per formula unit, formation energy -19.02 eV per formula unit

---

### Ho2TeO2
Space group P6_3/mmc (No. 194), 10 atoms in the conventional cell
Cell: a = 3.866 Å, c = 14.249 Å
Ho ×4 at 0.6667 0.3333 0.4020; neighbours 4 O at 2.25–2.30 Å, 3 Te at 3.11 Å
Te ×2 at 0.0000 0.0000 0.7500; neighbours 6 Ho at 3.11 Å
O ×4 at 0.6667 0.3333 0.5602; neighbours 4 Ho at 2.25–2.30 Å
Volume 92.2 Å³ per formula unit, formation energy -16.01 eV per formula unit

---

### Ho2TeO6
Space group P4_2/mnm (No. 136), 18 atoms in the conventional cell
Cell: a = 4.921 Å, c = 9.966 Å
Ho ×4 at 0.5000 0.5000 0.3348; neighbours 6 O at 2.22–2.28 Å
Te ×2 at 0.5000 0.5000 0.0000; neighbours 6 O at 1.92 Å
O ×8 at 0.6826 0.6826 0.1448; neighbours 1 Te at 1.92 Å, 2 Ho at 2.22–2.28 Å
O ×4 at 0.7237 0.7237 0.5000; neighbours 1 Te at 1.92 Å, 2 Ho at 2.27 Å
Volume 120.7 Å³ per formula unit, formation energy -25.04 eV per formula unit

Mixtures of solids and their lowest-energy products at 0 K

Ho2O3 + Tb: no products of lower energy found
SnBr2 + NdBr3: no products of lower energy found
CeN + Pr: no products of lower energy found
3 IrF4 + 4 Nd → 3 Ir + 4 NdF3   −4788 ± 40 kJ/mol

Ho2O3 + 2 PbO2 → Pb2Ho2O7   -16 ± 4 kcal/mol
SnI2 + ThI4: no products of lower energy found